## Crystal structures (computed, from a machine-learned potential, ±3 kJ/mol per atom)

### Li6NiOF6
Space group I4/mmm (No. 139), 28 atoms in the conventional cell
Cell: a = 2.843 Å, c = 28.118 Å
Li ×4; neighbours 5 F at 2.01 Å, 1 O at 2.07 Å
Li ×4; neighbours 6 F at 1.96–2.01 Å
Li ×4; neighbours 6 F at 1.97–2.01 Å
Ni ×2; neighbours 4 O at 2.01 Å, 2 F at 2.12 Å
O ×2; neighbours 4 Ni at 2.01 Å, 2 Li at 2.07 Å
F ×4; neighbours 5 Li at 1.96–2.01 Å, 1 Ni at 2.12 Å
F ×4; neighbours 6 Li at 1.97–2.01 Å
F ×4; neighbours 6 Li at 1.96–2.01 Å
Volume 113.7 Å³ per formula unit, formation energy -3909 kJ/mol

### Li3Ni5OF11
Space group P1 (No. 1), 20 atoms in the conventional cell
Cell: a = 5.099 Å, b = 5.415 Å, c = 8.725 Å, α = 104.91 °, β = 90.07 °, γ = 117.36 °
Li ×1; neighbours 6 F at 1.91–2.24 Å
Li ×1; neighbours 1 O at 1.87 Å, 4 F at 1.89–2.23 Å
Li ×1; neighbours 6 F at 1.87–2.29 Å
Ni ×1; neighbours 1 O at 1.92 Å, 5 F at 1.99–2.16 Å
Ni ×1; neighbours 1 O at 1.93 Å, 5 F at 1.99–2.13 Å
Ni ×1; neighbours 6 F at 1.98–2.02 Å
Ni ×1; neighbours 6 F at 1.98–2.04 Å
Ni ×1; neighbours 1 O at 1.92 Å, 5 F at 2.00–2.10 Å
O ×1; neighbours 1 Li at 1.87 Å, 3 Ni at 1.92 Å
F ×1; neighbours 2 Li at 1.91–2.22 Å, 2 Ni at 1.98–2.06 Å
F ×1; neighbours 3 Ni at 2.02–2.04 Å, 1 Li at 2.23 Å
F ×1; neighbours 2 Li at 1.95–2.29 Å, 2 Ni at 2.00 Å
F ×1; neighbours 3 Ni at 1.98–2.13 Å, 1 Li at 2.04 Å
F ×1; neighbours 2 Li at 1.97–2.11 Å, 2 Ni at 2.00 Å
F ×1; neighbours 3 Ni at 1.99–2.10 Å, 1 Li at 2.23 Å
F ×1; neighbours 2 Li at 1.93–2.22 Å, 2 Ni at 1.98–2.02 Å
F ×1; neighbours 3 Ni at 1.99–2.07 Å
F ×1; neighbours 2 Li at 1.87–2.24 Å, 2 Ni at 2.00 Å
F ×1; neighbours 1 Li at 1.96 Å, 3 Ni at 2.01–2.16 Å
F ×1; neighbours 2 Li at 1.89–2.15 Å, 2 Ni at 1.99 Å
Volume 204.8 Å³ per formula unit, formation energy -4596 kJ/mol

### LiNi5O5F
Space group P4/mmm (No. 123), 12 atoms in the conventional cell
Cell: a = 2.928 Å, c = 12.512 Å
Li ×1; neighbours 4 F at 2.07 Å, 2 O at 2.07 Å
Ni ×2; neighbours 5 O at 2.06 Å, 1 F at 2.11 Å
Ni ×2; neighbours 6 O at 2.07–2.10 Å
Ni ×1; neighbours 6 O at 2.07–2.09 Å
O ×2; neighbours 5 Ni at 2.07–2.09 Å, 1 Li at 2.07 Å
O ×2; neighbours 6 Ni at 2.06–2.09 Å
O ×1; neighbours 6 Ni at 2.07–2.10 Å
F ×1; neighbours 4 Li at 2.07 Å, 2 Ni at 2.11 Å
Volume 107.2 Å³ per formula unit, formation energy -1763 kJ/mol

### Li3Ni2OF5
Space group F222 (No. 22), 88 atoms in the conventional cell
Cell: a = 5.796 Å, b = 8.172 Å, c = 17.237 Å
Li ×8; neighbours 6 F at 1.91–2.16 Å
Li ×8; neighbours 2 O at 1.99 Å, 4 F at 2.07–2.14 Å
Li ×4; neighbours 6 F at 2.00–2.12 Å
Li ×4; neighbours 4 F at 2.06 Å, 2 O at 2.09 Å
Ni ×8; neighbours 2 O at 1.99 Å, 4 F at 2.02–2.11 Å
Ni ×4; neighbours 6 F at 1.97–2.03 Å
Ni ×4; neighbours 2 O at 2.00 Å, 4 F at 2.02 Å
O ×8; neighbours 3 Li at 1.99–2.09 Å, 3 Ni at 1.99 Å
F ×16; neighbours 3 Li at 1.92–2.14 Å, 2 Ni at 2.03–2.11 Å
F ×16; neighbours 2 Ni at 2.02 Å, 3 Li at 2.06–2.16 Å
F ×8; neighbours 3 Li at 1.91–2.12 Å, 1 Ni at 1.97 Å
Volume 102.1 Å³ per formula unit, formation energy -2643 kJ/mol

### Li7NiO4F2
Space group P1 (No. 1), 14 atoms in the conventional cell
Cell: a = 5.350 Å, b = 5.352 Å, c = 5.479 Å, α = 117.25 °, β = 91.57 °, γ = 112.00 °
Li ×1; neighbours 3 O at 1.89–2.11 Å, 1 F at 1.96 Å
Li ×1; neighbours 2 F at 1.86–1.93 Å, 2 O at 1.88–2.07 Å
Li ×1; neighbours 1 F at 1.85 Å, 3 O at 1.85–1.93 Å
Li ×1; neighbours 3 O at 1.95–2.17 Å, 2 F at 1.95–2.17 Å
Li ×1; neighbours 1 F at 1.85 Å, 3 O at 1.90–1.95 Å
Li ×1; neighbours 2 O at 1.85–1.93 Å, 2 F at 1.95–1.99 Å
Li ×1; neighbours 3 O at 1.97–2.04 Å, 1 F at 2.00 Å
Ni ×1; neighbours 4 O at 1.80–1.91 Å
O ×1; neighbours 5 Li at 1.85–2.17 Å, 1 Ni at 1.91 Å
O ×1; neighbours 1 Ni at 1.80 Å, 4 Li at 1.89–1.93 Å
O ×1; neighbours 1 Ni at 1.81 Å, 5 Li at 1.87–2.07 Å
O ×1; neighbours 5 Li at 1.85–2.10 Å, 1 Ni at 1.87 Å
F ×1; neighbours 5 Li at 1.85–2.17 Å
F ×1; neighbours 5 Li at 1.85–2.00 Å
Volume 125.5 Å³ per formula unit, formation energy -2895 kJ/mol

### Li3NiOF3
Space group P4/mmm (No. 123), 8 atoms in the conventional cell
Cell: a = 2.858 Å, c = 8.130 Å
Li ×1; neighbours 6 F at 1.95–2.02 Å
Li ×2; neighbours 5 F at 2.00–2.02 Å, 1 O at 2.06 Å
Ni ×1; neighbours 4 O at 2.02 Å, 2 F at 2.12 Å
O ×1; neighbours 4 Ni at 2.02 Å, 2 Li at 2.06 Å
F ×1; neighbours 6 Li at 2.00–2.02 Å
F ×2; neighbours 5 Li at 1.95–2.02 Å, 1 Ni at 2.12 Å
Volume 66.4 Å³ per formula unit, formation energy -2050 kJ/mol

### Li6Ni11O2F24
Space group P1 (No. 1), 43 atoms in the conventional cell
Cell: a = 7.801 Å, b = 7.830 Å, c = 8.452 Å, α = 74.14 °, β = 72.62 °, γ = 85.45 °
Li ×1; neighbours 3 F at 1.85–1.97 Å, 1 O at 1.91 Å
Li ×1; neighbours 4 F at 1.81–2.05 Å
Li ×1; neighbours 4 F at 1.82–1.99 Å
Li ×1; neighbours 4 F at 1.82–1.94 Å
Li ×1; neighbours 4 F at 1.84–1.92 Å
Li ×1; neighbours 4 F at 1.79–2.06 Å
Ni ×1; neighbours 1 O at 1.95 Å, 4 F at 1.96–2.17 Å
Ni ×1; neighbours 1 O at 1.94 Å, 5 F at 1.95–2.15 Å
Ni ×1; neighbours 1 O at 1.91 Å, 5 F at 2.03–2.08 Å
Ni ×1; neighbours 5 F at 1.98–2.13 Å, 1 O at 2.00 Å
Ni ×1; neighbours 1 O at 1.95 Å, 5 F at 1.97–2.14 Å
Ni ×1; neighbours 1 O at 1.92 Å, 5 F at 1.97–2.20 Å
Ni ×1; neighbours 1 O at 1.94 Å, 5 F at 1.97–2.09 Å
Ni ×1; neighbours 6 F at 1.93–2.09 Å
Ni ×1; neighbours 6 F at 1.96–2.14 Å
Ni ×1; neighbours 6 F at 1.93–2.07 Å
Ni ×1; neighbours 6 F at 1.91–2.23 Å
O ×1; neighbours 1 Li at 1.91 Å, 3 Ni at 1.91–1.95 Å
O ×1; neighbours 4 Ni at 1.94–2.00 Å
F ×1; neighbours 1 Li at 1.92 Å, 3 Ni at 2.02–2.17 Å
F ×1; neighbours 1 Li at 1.82 Å, 2 Ni at 1.95–2.03 Å
F ×1; neighbours 2 Li at 1.83–1.85 Å, 1 Ni at 1.91 Å
F ×1; neighbours 1 Li at 1.85 Å, 2 Ni at 2.01 Å
F ×1; neighbours 1 Li at 1.81 Å, 2 Ni at 1.99 Å
F ×1; neighbours 1 Li at 1.82 Å, 2 Ni at 1.98 Å
F ×1; neighbours 3 Ni at 2.04–2.09 Å
F ×1; neighbours 1 Li at 1.97 Å, 3 Ni at 2.03–2.13 Å
F ×1; neighbours 1 Li at 1.94 Å, 3 Ni at 2.03–2.15 Å
F ×1; neighbours 1 Li at 1.87 Å, 2 Ni at 1.97 Å
F ×1; neighbours 1 Li at 1.84 Å, 2 Ni at 1.96–1.97 Å
F ×1; neighbours 1 Li at 1.83 Å, 2 Ni at 1.93–2.00 Å
F ×1; neighbours 1 Li at 1.84 Å, 2 Ni at 1.97–2.02 Å
F ×1; neighbours 1 Li at 1.99 Å, 3 Ni at 2.03–2.09 Å
F ×1; neighbours 4 Ni at 2.01–2.14 Å
F ×1; neighbours 1 Li at 1.93 Å, 3 Ni at 2.04–2.14 Å
F ×1; neighbours 4 Ni at 2.03–2.23 Å
F ×1; neighbours 3 Ni at 2.05 Å, 1 Li at 2.06 Å
F ×1; neighbours 1 Li at 1.86 Å, 2 Ni at 1.96 Å
F ×1; neighbours 1 Li at 1.85 Å, 2 Ni at 1.96–1.98 Å
F ×1; neighbours 1 Li at 1.86 Å, 2 Ni at 1.96 Å
F ×1; neighbours 2 Li at 1.79–1.82 Å, 1 Ni at 1.96 Å
F ×1; neighbours 1 Li at 1.93 Å, 2 Ni at 1.93–1.99 Å
F ×1; neighbours 3 Ni at 1.99–2.08 Å, 1 Li at 2.05 Å
Volume 473.9 Å³ per formula unit, formation energy -9811 kJ/mol

### LiNi3OF5
Space group P1 (No. 1), 10 atoms in the conventional cell
Cell: a = 5.066 Å, b = 5.088 Å, c = 5.405 Å, α = 116.95 °, β = 90.38 °, γ = 119.40 °
Li ×1; neighbours 4 F at 1.93–2.13 Å, 1 O at 2.01 Å
Ni ×1; neighbours 1 O at 1.92 Å, 5 F at 2.02–2.11 Å
Ni ×1; neighbours 1 O at 1.91 Å, 5 F at 1.99–2.12 Å
Ni ×1; neighbours 1 O at 1.90 Å, 5 F at 1.99–2.14 Å
O ×1; neighbours 3 Ni at 1.90–1.92 Å, 1 Li at 2.01 Å
F ×1; neighbours 1 Li at 1.93 Å, 3 Ni at 2.06–2.14 Å
F ×1; neighbours 3 Ni at 1.99–2.02 Å
F ×1; neighbours 3 Ni at 2.03–2.12 Å, 1 Li at 2.12 Å
F ×1; neighbours 1 Li at 1.95 Å, 3 Ni at 2.02–2.09 Å
F ×1; neighbours 3 Ni at 1.99–2.11 Å, 1 Li at 2.13 Å
Volume 103.4 Å³ per formula unit, formation energy -2070 kJ/mol